Mixtures of solids and their lowest-energy products at 0 K (computed)

2 CrBr3 + 2 Eu ⟶ Cr + CrBr2 + 2 EuBr2   -218 ± 5 kcal/mol
PbSe + 2 Rb ⟶ Pb + Rb2Se   -63 ± 4 kcal/mol
ReS2 + MoS2: no products of lower energy found
Tb2Se3 + La2Se3: no products of lower energy found
ZrS2 + FeS: no products of lower energy found
Hg2Br2 + Ru: no products of lower energy found

* * *

CrBr3 + GeBr4: no products of lower energy found

2 RhI3 + 3 Ba ⟶ 2 Rh + 3 BaI2
Formation energies (kJ/mol): RhI3 -128.8; Ba 0.0; Rh 0.0; BaI2 -610.2.
ΔE = 2×(0.0) + 3×(-610.2) − 2×(-128.8) − 3×(0.0) ≈ -1573 ± 20 kJ/mol

BaI2 + Tb: no products of lower energy found

SrS + Th: no products of lower energy found

Sb2Se3 + 11 NiSe ⟶ 3 Ni3Se4 + 2 NiSbSe
Formation energies (kJ/mol): Sb2Se3 -134.18; NiSe -78.36; Ni3Se4 -270.77; NiSbSe -115.79.
ΔE = 3×(-270.77) + 2×(-115.79) − 1×(-134.18) − 11×(-78.36) ≈ -48 ± 80 kJ/mol

MgS + Cr2S3 ⟶ MgCr2S4
Formation energies (kJ/mol): MgS -336.8; Cr2S3 -442.8; MgCr2S4 -788.2.
ΔE = 1×(-788.2) − 1×(-336.8) − 1×(-442.8) ≈ -9 ± 15 kJ/mol

3 IrF4 + 3 Pb ⟶ Ir + 2 IrF3 + 3 PbF2
Formation energies (kJ/mol): IrF4 -669.6; Pb 0.0; Ir 0.0; IrF3 -543.9; PbF2 -672.0.
ΔE = 1×(0.0) + 2×(-543.9) + 3×(-672.0) − 3×(-669.6) − 3×(0.0) ≈ -1095 ± 30 kJ/mol

SnF2 + Ca ⟶ Sn + CaF2
Formation energies (kJ/mol): SnF2 -682.3; Ca 0.0; Sn 0.0; CaF2 -1232.7.
ΔE = 1×(0.0) + 1×(-1232.7) − 1×(-682.3) − 1×(0.0) ≈ -550 ± 8 kJ/mol

KI + PdI2: no products of lower energy found

CdF2 + Fe ⟶ Cd + FeF2
Formation energies (kJ/mol): CdF2 -705; Fe 0; Cd 0; FeF2 -714.
ΔE = 1×(0) + 1×(-714) − 1×(-705) − 1×(0) = -9 ± 8 kJ/mol

* * *

8 CrBr3 + 6 Zr -> 5 Cr + 3 CrBr2 + 6 ZrBr3   -14.42 ± 0.7 eV
AlCl3 + PdCl2: no products of lower energy found